# Ti6O polymorphs (computed, ±5 kJ/mol)

1) P-31c, 107.1 Å³ per formula unit, energy above the lowest 0.0 kJ/mol; a = 5.108 Å, c = 9.476 Å
   Ti (0.668, 0.664, 0.381): 1 O at 2.09 Å, 3 Ti at 2.83 Å
   O (0.667, 0.333, 0.250): 6 Ti at 2.09 Å
2) P-31m, 107.1 Å³ per formula unit, energy above the lowest 8.0 kJ/mol; a = 5.107 Å, c = 4.742 Å
   Ti (0.000, 0.669, 0.260): 1 O at 2.09 Å, 3 Ti at 2.83–2.86 Å
   O (0.000, 0.000, 0.000): 6 Ti at 2.09 Å